## Lowest-energy products of mixtures of solids, 0 K (computed, machine-learned potential)

SiS2 + Tm2S3: no products of lower energy found
SrCl2 + Er: no products of lower energy found
PmI3 + Nd ⟶ NdI2 + PmI   -12 ± 2 kcal/mol
AsI3 + ScI3: no products of lower energy found
PCl3 + YCl3: no products of lower energy found
PrI3 + BI3: no products of lower energy found

---

CoO + Dy2O3: no products of lower energy found
FeBr2 + NbBr5: no products of lower energy found
PmN + GaN: no products of lower energy found
PmBr3 + LuBr3: no products of lower energy found
TiTe2 + 4 Ir ⟶ IrTe2 + TiIr3   −132 ± 30 kJ/mol
Tl2S + Cd ⟶ 2 Tl + CdS   −70 ± 13 kJ/mol